# Crystal structure (computed, ±3 kJ/mol per atom)

CrF5
Space group C2/m (No. 12), 12 atoms in the conventional cell
Cell: a = 8.360 Å, b = 8.737 Å, c = 2.937 Å, β = 110.47 °
Cr ×2 at 0.0000 0.0000 0.0000
F ×4 at 0.6544 0.5000 0.6600
F ×4 at 0.0000 0.8024 0.0000
F ×2 at 0.0000 0.5000 0.5000
Volume 100.5 Å³ per formula unit, formation energy -1037 kJ/mol